X9Sb5O5 in P4/n (No. 85): X = La, Ce, Pr, Sm, Tb and Dy (computed, machine-learned potential, ±3 kJ/mol per atom)

{"compound": "La9Sb5O5", "a (Å)": "10.375", "c (Å)": "9.317", "X–O distance (Å)": "2.31", "formation energy (kJ/mol)": "-4457"}
{"compound": "Ce9Sb5O5", "a (Å)": "10.242", "c (Å)": "9.182", "X–O distance (Å)": "2.28", "formation energy (kJ/mol)": "-4446"}
{"compound": "Pr9Sb5O5", "a (Å)": "10.160", "c (Å)": "9.108", "X–O distance (Å)": "2.26", "formation energy (kJ/mol)": "-4432"}
{"compound": "Sm9Sb5O5", "a (Å)": "10.011", "c (Å)": "8.983", "X–O distance (Å)": "2.23", "formation energy (kJ/mol)": "-4463"}
{"compound": "Tb9Sb5O5", "a (Å)": "9.831", "c (Å)": "8.813", "X–O distance (Å)": "2.19", "formation energy (kJ/mol)": "-4467"}
{"compound": "Dy9Sb5O5", "a (Å)": "9.794", "c (Å)": "8.781", "X–O distance (Å)": "2.18", "formation energy (kJ/mol)": "-4483"}


XAg2Al in Fm-3m (No. 225): X = Ce, Sm, Tb, Dy, Ho and Tm (±5 kJ/mol per atom)

{"compound": "CeAg2Al", "a (Å)": "6.965", "X–Ag distance (Å)": "3.02", "formation energy from the elements (kJ/mol)": "-101"}
{"compound": "SmAg2Al", "a (Å)": "6.850", "X–Ag distance (Å)": "2.97", "formation energy from the elements (kJ/mol)": "-112"}
{"compound": "TbAg2Al", "a (Å)": "6.782", "X–Ag distance (Å)": "2.94", "formation energy from the elements (kJ/mol)": "-119"}
{"compound": "DyAg2Al", "a (Å)": "6.763", "X–Ag distance (Å)": "2.93", "formation energy from the elements (kJ/mol)": "-123"}
{"compound": "HoAg2Al", "a (Å)": "6.741", "X–Ag distance (Å)": "2.92", "formation energy from the elements (kJ/mol)": "-126"}
{"compound": "TmAg2Al", "a (Å)": "6.709", "X–Ag distance (Å)": "2.90", "formation energy from the elements (kJ/mol)": "-123"}